# Relaxed crystal structures (computed, machine-learned potential, ±1.2 kcal/mol per atom)

### Ti2FeCu
Space group P4/mmm (No. 123), 4 atoms in the conventional cell
Cell: a = 2.978 Å, c = 6.205 Å
Ti ×2 at 0.5000 0.5000 0.2605
Fe ×1 at 0.0000 0.0000 0.5000
Cu ×1 at 0.0000 0.0000 0.0000
Volume 55.0 Å³ per formula unit, formation energy −15 kcal/mol
Same arrangement of atoms: LiPt2Zn, FeNiAl2, MnRh2Ga

### YFeCu
Space group Imma (No. 74), 12 atoms in the conventional cell
Cell: a = 5.065 Å, b = 5.261 Å, c = 7.533 Å
Y ×4 at 0.0000 0.7500 0.6201
Fe ×4 at 0.2500 0.2500 0.7500
Cu ×4 at 0.5000 0.0000 0.5000
Volume 50.2 Å³ per formula unit, formation energy −2 kcal/mol

### Cu3Ga
Space group P6_3/mmc (No. 194), 8 atoms in the conventional cell
Cell: a = 5.185 Å, c = 4.212 Å
Ga ×2 at 0.3333 0.6667 0.7500
Cu ×6 at 0.1654 0.3307 0.2500
Volume 49.0 Å³ per formula unit, formation energy −14 kcal/mol
Same arrangement of atoms: Rb3Mg, Li3Co, Rh3Tl, Mg3Hg

### Cu3Ga
Space group Pm-3m (No. 221), 4 atoms in the conventional cell
Cell: a = 3.663 Å
Ga ×1 at 0.5000 0.5000 0.5000
Cu ×3 at 0.0000 0.5000 0.0000
Volume 49.1 Å³ per formula unit, formation energy −13 kcal/mol
Same arrangement of atoms: Pt3In, NaLa3, NaAc3, NaNd3

---

# Relaxed crystal structure (±5 kJ/mol per atom)

Cu2Ga
Space group P-3m1 (No. 164), 3 atoms in the conventional cell
Cell: a = 4.095 Å, c = 2.618 Å
Ga ×1 at 0.0000 0.0000 0.5000; neighbours 12 Cu at 2.49–2.99 Å, 2 Ga at 2.62 Å
Cu ×2 at 0.3333 0.6667 0.8025; neighbours 6 Ga at 2.49–2.99 Å, 8 Cu at 2.58–2.85 Å
Volume 38.0 Å³ per formula unit, formation energy -33 kJ/mol